Relaxed crystal structures (computed, ±0.05 eV/atom)

### LaMnSi
Space group P4/nmm (No. 129), 6 atoms in the conventional cell
Cell: a = 4.202 Å, c = 7.341 Å
La ×2; neighbours 6 Si at 3.12–3.91 Å, 4 Mn at 3.22 Å, 8 La at 3.86–4.20 Å
Mn ×2; neighbours 4 Si at 2.57 Å, 4 Mn at 2.97 Å, 4 La at 3.22 Å
Si ×2; neighbours 4 Mn at 2.57 Å, 6 La at 3.12–3.91 Å
Volume 64.8 Å³ per formula unit, formation energy -0.540 eV/atom
Same arrangement of atoms: NdCoP, NdFeSi, SmFeP

### LaY3Mn4Si4
Space group P4mm (No. 99), 12 atoms in the conventional cell
Cell: a = 3.947 Å, c = 14.660 Å
La ×1; neighbours 5 Si at 3.03–3.48 Å, 4 Mn at 3.28 Å, 4 Y at 3.82 Å, 4 La at 3.95 Å
Y ×1; neighbours 5 Si at 2.92–3.24 Å, 4 Mn at 3.08 Å, 8 Y at 3.67–3.95 Å
Y ×1; neighbours 4 Si at 2.92 Å, 4 Mn at 3.07 Å, 4 La at 3.82 Å, 4 Y at 3.95 Å
Y ×1; neighbours 5 Si at 2.92–3.24 Å, 4 Mn at 3.07 Å, 8 Y at 3.67–3.95 Å
Mn ×2; neighbours 4 Si at 2.44–2.47 Å, 4 Mn at 2.79 Å, 2 Y at 3.07 Å, 2 La at 3.28 Å
Mn ×2; neighbours 4 Si at 2.47 Å, 4 Mn at 2.79 Å, 4 Y at 3.07 Å
Si ×1; neighbours 4 Mn at 2.47 Å, 4 Y at 2.92 Å, 1 La at 3.48 Å
Si ×1; neighbours 4 Mn at 2.47 Å, 5 Y at 2.92–3.24 Å
Si ×1; neighbours 4 Mn at 2.44 Å, 4 La at 3.03 Å
Si ×1; neighbours 4 Mn at 2.48 Å, 5 Y at 2.92–3.24 Å
Volume 228.4 Å³ per formula unit, formation energy -0.596 eV/atom

* * *

Relaxed crystal structures (±0.05 eV per atom)

LaYMn2Si2
Space group P4mm (No. 99), 6 atoms in the conventional cell
Cell: a = 3.969 Å, c = 7.514 Å
La ×1 at 0.5000 0.5000 0.3399; neighbours 5 Si at 3.04–3.46 Å, 4 Mn at 3.27 Å, 4 Y at 3.83 Å, 4 La at 3.97 Å
Y ×1 at 0.0000 0.0000 0.6861; neighbours 5 Si at 2.93–3.75 Å, 4 Mn at 3.05 Å, 4 La at 3.83 Å, 4 Y at 3.97 Å
Mn ×2 at 0.5000 0.0000 0.9947; neighbours 4 Si at 2.44–2.47 Å, 4 Mn at 2.81 Å, 2 Y at 3.05 Å, 2 La at 3.27 Å
Si ×1 at 0.5000 0.5000 0.7998; neighbours 4 Mn at 2.47 Å, 4 Y at 2.93 Å, 1 La at 3.46 Å
Si ×1 at 0.0000 0.0000 0.1847; neighbours 4 Mn at 2.44 Å, 4 La at 3.04 Å, 1 Y at 3.75 Å
Volume 118.3 Å³ per formula unit, formation energy -3.35 eV per formula unit

---

LaYMn4Si4
Space group P4/mmm (No. 123), 10 atoms in the conventional cell
Cell: a = 3.958 Å, c = 10.551 Å
La ×1 at 0.5000 0.5000 0.0000; neighbours 8 Si at 3.10 Å, 8 Mn at 3.35 Å, 4 La at 3.96 Å
Y ×1 at 0.0000 0.0000 0.5000; neighbours 8 Si at 3.05 Å, 8 Mn at 3.25 Å, 4 Y at 3.96 Å
Mn ×4 at 0.5000 0.0000 0.2560; neighbours 4 Si at 2.40 Å, 4 Mn at 2.80 Å, 2 Y at 3.25 Å, 2 La at 3.35 Å
Si ×2 at 0.0000 0.0000 0.1259; neighbours 4 Mn at 2.41 Å, 1 Si at 2.66 Å, 4 La at 3.10 Å
Si ×2 at 0.5000 0.5000 0.6153; neighbours 4 Mn at 2.40 Å, 1 Si at 2.43 Å, 4 Y at 3.05 Å
Volume 165.3 Å³ per formula unit, formation energy -6.21 eV per formula unit

---

La3YMn4Si4
Space group P4mm (No. 99), 12 atoms in the conventional cell
Cell: a = 4.151 Å, c = 14.578 Å
La ×1 at 0.5000 0.5000 0.6667; neighbours 5 Si at 3.10–3.46 Å, 4 Mn at 3.24 Å, 8 La at 3.83–4.15 Å
La ×1 at 0.0000 0.0000 0.3276; neighbours 6 Si at 3.08–3.95 Å, 4 Mn at 3.22 Å, 4 Y at 3.79 Å, 4 La at 4.15 Å
La ×1 at 0.0000 0.0000 0.8355; neighbours 5 Si at 3.10–3.46 Å, 4 Mn at 3.23 Å, 8 La at 3.83–4.15 Å
Y ×1 at 0.5000 0.5000 0.1628; neighbours 5 Si at 3.04–3.35 Å, 4 Mn at 3.10 Å, 4 La at 3.79 Å, 4 Y at 4.15 Å
Mn ×2 at 0.5000 0.0000 0.0053; neighbours 4 Si at 2.55–2.56 Å, 4 Mn at 2.93 Å, 2 Y at 3.10 Å, 2 La at 3.23 Å
Mn ×2 at 0.5000 0.0000 0.4965; neighbours 4 Si at 2.55 Å, 4 Mn at 2.93 Å, 4 La at 3.22–3.24 Å
Si ×1 at 0.5000 0.5000 0.3928; neighbours 4 Mn at 2.57 Å, 4 La at 3.08 Å, 1 Y at 3.35 Å
Si ×1 at 0.5000 0.5000 0.9041; neighbours 4 Mn at 2.55 Å, 5 La at 3.10–3.46 Å
Si ×1 at 0.0000 0.0000 0.1084; neighbours 4 Mn at 2.56 Å, 4 Y at 3.04 Å, 1 La at 3.20 Å
Si ×1 at 0.0000 0.0000 0.5984; neighbours 4 Mn at 2.55 Å, 6 La at 3.10–3.95 Å
Volume 251.1 Å³ per formula unit, formation energy -6.51 eV per formula unit